Crystal structures (calculated, ±0.7 kcal/mol per atom)

### ZrP2O7
Space group Pa-3 (No. 205), 40 atoms in the conventional cell
Cell: a = 8.428 Å
Zr ×4; neighbours 6 O at 2.06 Å
P ×8; neighbours 4 O at 1.51–1.57 Å
O ×4; neighbours 2 P at 1.57 Å
O ×24; neighbours 1 P at 1.51 Å, 1 Zr at 2.06 Å
Volume 149.7 Å³ per formula unit, formation energy -678 kcal/mol
Same arrangement of atoms: ThP2O7, ZrV2O7, SnV2O7, HfP2O7

### Ba17Zn8Y16Pt4O57
Space group I4/m (No. 87), 204 atoms in the conventional cell
Cell: a = 22.769 Å, c = 5.688 Å
Ba ×8; neighbours 10 O at 2.71–3.23 Å
Ba ×8; neighbours 10 O at 2.80–3.27 Å
Ba ×8; neighbours 9 O at 2.58–3.05 Å
Ba ×8; neighbours 10 O at 2.70–3.28 Å
Ba ×2; neighbours 10 O at 2.84–2.90 Å
Y ×8; neighbours 7 O at 2.26–2.38 Å
Y ×8; neighbours 7 O at 2.21–2.49 Å
Y ×8; neighbours 7 O at 2.29–2.40 Å
Y ×8; neighbours 7 O at 2.27–2.46 Å
Zn ×8; neighbours 5 O at 1.93–2.11 Å
Zn ×8; neighbours 5 O at 1.96–2.13 Å
Pt ×8; neighbours 6 O at 2.01–2.08 Å
O ×16; neighbours 1 Pt at 2.02 Å, 1 Zn at 2.11 Å, 1 Y at 2.30 Å, 3 Ba at 2.71–2.86 Å
O ×8; neighbours 1 Zn at 1.93 Å, 5 Ba at 2.58–2.94 Å
O ×16; neighbours 1 Pt at 2.01 Å, 2 Y at 2.21–2.38 Å, 3 Ba at 2.84–3.23 Å
O ×8; neighbours 1 Pt at 2.06 Å, 1 Y at 2.37 Å, 4 Ba at 2.70–2.95 Å
O ×16; neighbours 1 Zn at 2.02 Å, 3 Y at 2.26–2.34 Å, 2 Ba at 3.14–3.27 Å
O ×16; neighbours 1 Zn at 2.13 Å, 3 Y at 2.29–2.40 Å, 2 Ba at 2.90 Å
O ×16; neighbours 1 Zn at 2.04 Å, 3 Y at 2.27–2.35 Å, 2 Ba at 3.05–3.28 Å
O ×8; neighbours 1 Zn at 1.96 Å, 1 Y at 2.46 Å, 4 Ba at 2.60–2.85 Å
O ×8; neighbours 1 Pt at 2.08 Å, 1 Y at 2.49 Å, 4 Ba at 2.78–2.85 Å
O ×2; neighbours 4 Y at 2.29 Å, 2 Ba at 2.84 Å
Volume 1474.5 Å³ per formula unit, formation energy -7033 kcal/mol
Same arrangement of atoms: Ba17Zn8Ho16Pt4O57, Ba17Zn8Tm16Pt4O57, Ba17Zn8Er16Pt4O57, Ba17Zn8Dy16Pt4O57


Crystal structures (±0.05 eV/atom)

BaCu2Se2
Space group I4/mmm (No. 139), 10 atoms in the conventional cell
Cell: a = 4.017 Å, c = 13.099 Å
Ba ×2 at 0.5000 0.5000 0.5000; neighbours 8 Se at 3.35 Å
Cu ×4 at 0.5000 0.0000 0.7500; neighbours 4 Se at 2.51 Å
Se ×4 at 0.0000 0.0000 0.6356; neighbours 4 Cu at 2.51 Å, 4 Ba at 3.35 Å
Volume 105.7 Å³ per formula unit, formation energy -1.133 eV/atom

K6MgSb2O8
Space group P1 (No. 1), 17 atoms in the conventional cell
Cell: a = 6.386 Å, b = 6.563 Å, c = 7.633 Å, α = 80.54 °, β = 87.97 °, γ = 74.34 °
K ×1 at 0.6399 0.1116 0.6762; neighbours 6 O at 2.63–2.99 Å
K ×1 at 0.2910 0.9629 0.2590; neighbours 4 O at 2.57–2.95 Å
K ×1 at 0.2872 0.5297 0.6335; neighbours 6 O at 2.58–2.99 Å
K ×1 at 0.8689 0.3061 0.3524; neighbours 5 O at 2.56–2.82 Å
K ×1 at 0.1577 0.9964 0.7781; neighbours 5 O at 2.61–3.17 Å
K ×1 at 0.7999 0.9313 0.1228; neighbours 6 O at 2.63–3.37 Å
Mg ×1 at 0.8285 0.7067 0.5917; neighbours 4 O at 1.86–2.10 Å, 1 Sb at 2.58 Å
Sb ×1 at 0.7745 0.4954 0.8984; neighbours 6 O at 1.93–2.14 Å, 1 Mg at 2.58 Å
Sb ×1 at 0.3583 0.4780 0.1270; neighbours 3 O at 1.92–2.02 Å
O ×1 at 0.9880 0.2615 0.0339; neighbours 1 Sb at 1.93 Å, 4 K at 2.56–2.82 Å
O ×1 at 0.6087 0.6128 0.1165; neighbours 2 Sb at 2.02–2.08 Å, 3 K at 2.70–2.95 Å
O ×1 at 0.5527 0.7253 0.7304; neighbours 1 Mg at 2.01 Å, 1 Sb at 2.07 Å, 3 K at 2.58–2.72 Å
O ×1 at 0.8785 0.3912 0.6690; neighbours 1 Mg at 2.00 Å, 1 Sb at 2.01 Å, 4 K at 2.57–2.98 Å
O ×1 at 0.4378 0.2748 0.3409; neighbours 1 Sb at 1.92 Å, 5 K at 2.64–3.37 Å
O ×1 at 0.9707 0.8764 0.4406; neighbours 1 Mg at 1.86 Å, 6 K at 2.57–3.17 Å
O ×1 at 0.9420 0.7077 0.8466; neighbours 1 Sb at 1.96 Å, 1 Mg at 2.10 Å, 4 K at 2.61–2.95 Å
O ×1 at 0.5322 0.3223 0.9456; neighbours 2 Sb at 1.98–2.14 Å, 3 K at 2.63–2.83 Å
Volume 303.8 Å³ per formula unit, formation energy -1.736 eV/atom

Rb2HgO2
Space group I4/mmm (No. 139), 10 atoms in the conventional cell
Cell: a = 4.089 Å, c = 14.202 Å
Rb ×4 at 0.0000 0.0000 0.6674; neighbours 5 O at 2.76–2.92 Å
Hg ×2 at 0.5000 0.5000 0.5000; neighbours 2 O at 1.96 Å
O ×4 at 0.0000 0.0000 0.8620; neighbours 1 Hg at 1.96 Å, 5 Rb at 2.76–2.92 Å
Volume 118.7 Å³ per formula unit, formation energy -1.209 eV/atom
Same arrangement of atoms: Ca2ZnN2, Ba2MgN2, Sr2SnN2, Cs2HgO2

Na3W3Cl13
Space group P2_1/c (No. 14), 76 atoms in the conventional cell
Cell: a = 9.048 Å, b = 23.720 Å, c = 9.115 Å, β = 120.22 °
Na ×4 at 0.2235 0.2503 0.6506; neighbours 8 Cl at 2.84–2.92 Å
Na ×4 at 0.6058 0.9024 0.0142; neighbours 6 Cl at 2.78–2.89 Å
Na ×4 at 0.9488 0.9028 0.6839; neighbours 6 Cl at 2.77–2.93 Å
W ×4 at 0.1029 0.8735 0.3530; neighbours 6 Cl at 2.38–2.48 Å, 2 W at 2.71–2.73 Å
W ×4 at 0.5501 0.3717 0.9723; neighbours 6 Cl at 2.38–2.47 Å, 2 W at 2.71–2.74 Å
W ×4 at 0.7228 0.1253 0.8197; neighbours 6 Cl at 2.37–2.49 Å, 2 W at 2.73 Å
Cl ×4 at 0.0726 0.6811 0.0558; neighbours 1 W at 2.38 Å, 2 Na at 2.81–2.89 Å
Cl ×4 at 0.4892 0.5588 0.8610; neighbours 2 W at 2.39 Å
Cl ×4 at 0.7214 0.4413 0.9362; neighbours 2 W at 2.39 Å
Cl ×4 at 0.1245 0.4319 0.1483; neighbours 1 W at 2.48 Å, 2 Na at 2.84–2.89 Å
Cl ×4 at 0.1340 0.1811 0.8558; neighbours 1 W at 2.40 Å, 3 Na at 2.84–2.89 Å
Cl ×4 at 0.5263 0.3175 0.7419; neighbours 1 W at 2.38 Å, 2 Na at 2.85–2.91 Å
Cl ×4 at 0.7201 0.4368 0.5388; neighbours 1 W at 2.49 Å, 2 Na at 2.86–2.90 Å
Cl ×4 at 0.4826 0.6778 0.6482; neighbours 1 W at 2.37 Å, 2 Na at 2.78–2.91 Å
Cl ×4 at 0.2734 0.7034 0.8481; neighbours 3 W at 2.40 Å
Cl ×4 at 0.9307 0.3234 0.5592; neighbours 1 W at 2.38 Å, 2 Na at 2.77–2.92 Å
Cl ×4 at 0.3164 0.3157 0.9461; neighbours 1 W at 2.40 Å, 3 Na at 2.84–2.93 Å
Cl ×4 at 0.6827 0.5733 0.2574; neighbours 1 W at 2.47 Å, 2 Na at 2.82–2.86 Å
Cl ×4 at 0.0704 0.5562 0.6504; neighbours 2 W at 2.39 Å
Volume 422.6 Å³ per formula unit, formation energy -1.353 eV/atom

NbRu2Zn
Space group Fm-3m (No. 225), 16 atoms in the conventional cell
Cell: a = 6.136 Å
Nb ×4 at 0.5000 0.0000 0.0000; neighbours 8 Ru at 2.66 Å, 6 Zn at 3.07 Å
Zn ×4 at 0.0000 0.0000 0.0000; neighbours 8 Ru at 2.66 Å, 6 Nb at 3.07 Å
Ru ×8 at 0.2500 0.2500 0.2500; neighbours 4 Zn at 2.66 Å, 4 Nb at 2.66 Å, 6 Ru at 3.07 Å
Volume 57.8 Å³ per formula unit, formation energy -0.296 eV/atom
Same arrangement of atoms: MgYAg2, CaRe2Si, VMoTc2, Tm2OsCd

Ag2Ba2CaCuF14
Space group C2/c (No. 15), 80 atoms in the conventional cell
Cell: a = 13.832 Å, b = 5.400 Å, c = 14.959 Å, β = 90.72 °
Ba ×8 at 0.1886 0.9253 0.1226; neighbours 12 F at 2.60–3.52 Å
Ca ×4 at 0.0000 0.4240 0.2500; neighbours 8 F at 2.28–2.57 Å
Cu ×4 at 0.0000 0.5000 0.5000; neighbours 6 F at 1.87–2.35 Å
Ag ×8 at 0.1210 0.9752 0.3760; neighbours 6 F at 2.01–2.06 Å
F ×8 at 0.4846 0.4174 0.8414; neighbours 1 Ag at 2.03 Å, 1 Ca at 2.31 Å, 1 Ba at 2.60 Å
F ×8 at 0.1378 0.7233 0.9580; neighbours 1 Ag at 2.05 Å, 1 Cu at 2.35 Å, 2 Ba at 2.78–2.82 Å
F ×8 at 0.2392 0.4070 0.0936; neighbours 1 Ag at 2.01 Å, 3 Ba at 2.73–3.52 Å
F ×8 at 0.0450 0.5767 0.1150; neighbours 1 Cu at 1.87 Å, 1 Ca at 2.28 Å, 1 Ba at 2.74 Å
F ×8 at 0.1634 0.2039 0.2742; neighbours 1 Ag at 2.05 Å, 1 Ca at 2.57 Å, 2 Ba at 2.75–2.82 Å
F ×8 at 0.1257 0.6924 0.2852; neighbours 1 Ag at 2.04 Å, 1 Ca at 2.32 Å, 2 Ba at 2.88–3.24 Å
F ×8 at 0.4165 0.7138 0.5097; neighbours 1 Cu at 1.94 Å, 1 Ag at 2.06 Å, 1 Ba at 2.90 Å
Volume 279.3 Å³ per formula unit, formation energy -2.542 eV/atom